## Relaxed crystal structures (calculated, ±0.03 eV per atom)

NaCaBiTiO6
Space group F-43m (No. 216), 40 atoms in the conventional cell
Cell: a = 7.912 Å
Na ×4 at 0.5000 0.5000 0.5000; neighbours 12 O at 2.80 Å
Ca ×4 at 0.0000 0.0000 0.0000; neighbours 12 O at 2.80 Å
Ti ×4 at 0.2500 0.7500 0.7500; neighbours 6 O at 1.92 Å
Bi ×4 at 0.7500 0.7500 0.7500; neighbours 6 O at 2.03 Å
O ×24 at 0.2500 0.5067 0.7500; neighbours 1 Ti at 1.92 Å, 1 Bi at 2.03 Å, 2 Ca at 2.80 Å, 2 Na at 2.80 Å
Volume 123.8 Å³ per formula unit, formation energy -22.16 eV per formula unit
Same arrangement of atoms: KLaPrSbO6, KBaPrBiO6, PrEuMnWO6, BaEuDyWO6

NaCaBiZrO6
Space group F-43m (No. 216), 40 atoms in the conventional cell
Cell: a = 8.166 Å
Na ×4 at 0.7500 0.7500 0.7500; neighbours 12 O at 2.89 Å
Ca ×4 at 0.7500 0.7500 0.2500; neighbours 12 O at 2.89 Å
Zr ×4 at 0.5000 0.5000 0.5000; neighbours 6 O at 2.05 Å
Bi ×4 at 0.0000 0.5000 0.5000; neighbours 6 O at 2.04 Å
O ×24 at 0.7494 0.0000 0.5000; neighbours 1 Bi at 2.04 Å, 1 Zr at 2.05 Å, 2 Ca at 2.89 Å, 2 Na at 2.89 Å
Volume 136.1 Å³ per formula unit, formation energy -23.38 eV per formula unit
Same arrangement of atoms: SrNdEuNbO6, SmEuFeSnO6, SrEuYSbO6, SrCoGdFeO6

Ca2BiNb2O8
Space group P-1 (No. 2), 26 atoms in the conventional cell
Cell: a = 5.376 Å, b = 6.780 Å, c = 10.527 Å, α = 79.60 °, β = 87.72 °, γ = 89.48 °
Ca ×2 at 0.2531 0.8827 0.5752; neighbours 7 O at 2.25–3.13 Å
Ca ×2 at 0.2539 0.4208 0.4315; neighbours 6 O at 2.26–2.69 Å
Nb ×2 at 0.2574 0.9598 0.2609; neighbours 6 O at 1.83–2.27 Å
Nb ×2 at 0.2314 0.3134 0.7416; neighbours 6 O at 1.84–2.24 Å
Bi ×2 at 0.2981 0.6697 0.9843; neighbours 4 O at 2.22–2.63 Å
O ×2 at 0.9443 0.9492 0.1817; neighbours 2 Nb at 1.92–2.04 Å, 1 Ca at 3.13 Å
O ×2 at 0.5565 0.2568 0.8271; neighbours 2 Nb at 2.00–2.10 Å, 1 Bi at 2.30 Å
O ×2 at 0.4253 0.1668 0.1580; neighbours 1 Nb at 1.83 Å, 1 Bi at 2.22 Å
O ×2 at 0.0840 0.4544 0.8579; neighbours 1 Nb at 1.84 Å, 2 Bi at 2.47–2.63 Å
O ×2 at 0.5302 0.8473 0.3859; neighbours 2 Nb at 2.06–2.24 Å, 3 Ca at 2.29–2.69 Å
O ×2 at 0.9652 0.2909 0.6149; neighbours 2 Nb at 2.02–2.27 Å, 3 Ca at 2.26–2.80 Å
O ×2 at 0.6661 0.4509 0.3800; neighbours 1 Nb at 1.93 Å, 3 Ca at 2.26–2.36 Å
O ×2 at 0.8382 0.8857 0.6107; neighbours 1 Nb at 1.91 Å, 3 Ca at 2.25–2.34 Å
Volume 188.6 Å³ per formula unit, formation energy -35.58 eV per formula unit

CaNiBiO5
Space group P2_1/c (No. 14), 32 atoms in the conventional cell
Cell: a = 5.810 Å, b = 10.331 Å, c = 8.273 Å, β = 106.61 °
Ca ×4 at 0.5270 0.0992 0.6808; neighbours 6 O at 2.22–2.53 Å
Ni ×4 at 0.0984 0.3837 0.4337; neighbours 5 O at 1.83–2.21 Å
Bi ×4 at 0.0055 0.8994 0.6548; neighbours 6 O at 2.05–2.17 Å
O ×4 at 0.8483 0.9529 0.8491; neighbours 2 Ni at 1.88–2.21 Å, 1 Bi at 2.14 Å, 1 Ca at 2.49 Å
O ×4 at 0.2596 0.0221 0.8129; neighbours 1 Ni at 1.83 Å, 1 Bi at 2.10 Å, 1 Ca at 2.28 Å
O ×4 at 0.1640 0.7798 0.1811; neighbours 1 Ni at 1.88 Å, 1 Bi at 2.05 Å, 1 Ca at 2.22 Å
O ×4 at 0.7842 0.4546 0.0121; neighbours 2 Bi at 2.11–2.17 Å, 2 Ca at 2.38–2.53 Å
O ×4 at 0.7268 0.7221 0.0257; neighbours 1 Ni at 1.93 Å, 1 Bi at 2.08 Å, 1 Ca at 2.29 Å
Volume 119.0 Å³ per formula unit, formation energy -11.44 eV per formula unit

CaBi2O4
Space group P1 (No. 1), 14 atoms in the conventional cell
Cell: a = 6.595 Å, b = 6.733 Å, c = 6.958 Å, α = 117.23 °, β = 92.84 °, γ = 114.22 °
Ca ×1 at 0.0388 0.9981 0.0413; neighbours 6 O at 2.28–2.84 Å
Ca ×1 at 0.3980 0.7184 0.1024; neighbours 6 O at 2.30–2.66 Å
Bi ×1 at 0.7889 0.5120 0.3069; neighbours 4 O at 2.07–2.31 Å
Bi ×1 at 0.3470 0.1872 0.5401; neighbours 5 O at 2.08–2.90 Å
Bi ×1 at 0.8880 0.2963 0.7214; neighbours 4 O at 2.05–2.81 Å
Bi ×1 at 0.3938 0.7483 0.6384; neighbours 4 O at 2.05–2.32 Å
O ×1 at 0.4936 0.1539 0.2710; neighbours 2 Bi at 2.11–2.28 Å, 2 Ca at 2.37–2.84 Å
O ×1 at 0.0851 0.8300 0.2835; neighbours 2 Bi at 2.08–2.31 Å, 2 Ca at 2.49–2.66 Å
O ×1 at 0.5927 0.7013 0.3738; neighbours 2 Bi at 2.09–2.29 Å, 1 Ca at 2.30 Å
O ×1 at 0.6888 0.3275 0.9577; neighbours 2 Bi at 2.07–2.14 Å
O ×1 at 0.1706 0.3400 0.4385; neighbours 3 Bi at 2.12–2.81 Å, 1 Ca at 2.45 Å
O ×1 at 0.1240 0.6800 0.8351; neighbours 2 Bi at 2.11–2.32 Å, 2 Ca at 2.28–2.37 Å
O ×1 at 0.6135 0.7363 0.8461; neighbours 2 Bi at 2.05–2.90 Å, 2 Ca at 2.35–2.49 Å
O ×1 at 0.1272 0.2707 0.8938; neighbours 2 Bi at 2.05–2.87 Å, 2 Ca at 2.38 Å
Volume 119.8 Å³ per formula unit, formation energy -12.02 eV per formula unit

Ca4Bi6O13
Space group Pm (No. 6), 23 atoms in the conventional cell
Cell: a = 5.913 Å, b = 7.195 Å, c = 9.138 Å, β = 108.87 °
Ca ×2 at 0.2207 0.7533 0.5719; neighbours 7 O at 2.37–2.53 Å
Ca ×2 at 0.6499 0.2467 0.4302; neighbours 7 O at 2.36–2.53 Å
Bi ×1 at 0.1082 0.5000 0.2257; neighbours 5 O at 2.05–2.37 Å
Bi ×1 at 0.8829 0.5000 0.7764; neighbours 5 O at 2.05–2.38 Å
Bi ×1 at 0.8730 0.0000 0.7796; neighbours 5 O at 2.07–2.63 Å
Bi ×1 at 0.0941 0.0000 0.2228; neighbours 5 O at 2.08–2.64 Å
Bi ×2 at 0.5092 0.7266 0.0011; neighbours 3 O at 2.04–2.06 Å
O ×1 at 0.9346 0.0000 0.5687; neighbours 1 Bi at 2.07 Å, 4 Ca at 2.45–2.49 Å
O ×1 at 0.3674 0.0000 0.4336; neighbours 1 Bi at 2.08 Å, 4 Ca at 2.44–2.49 Å
O ×1 at 0.3595 0.5000 0.4415; neighbours 1 Bi at 2.05 Å, 4 Ca at 2.46–2.53 Å
O ×1 at 0.9194 0.5000 0.5609; neighbours 1 Bi at 2.05 Å, 4 Ca at 2.46–2.53 Å
O ×2 at 0.6393 0.7583 0.6954; neighbours 2 Bi at 2.20–2.32 Å, 2 Ca at 2.37–2.44 Å
O ×2 at 0.9451 0.2411 0.3070; neighbours 2 Bi at 2.19–2.33 Å, 2 Ca at 2.36–2.44 Å
O ×2 at 0.1881 0.7299 0.8228; neighbours 3 Bi at 2.06–2.63 Å, 1 Ca at 2.37 Å
O ×2 at 0.3666 0.2717 0.1796; neighbours 3 Bi at 2.06–2.64 Å, 1 Ca at 2.37 Å
O ×1 at 0.6018 0.0000 0.0029; neighbours 2 Bi at 2.04 Å
Volume 367.9 Å³ per formula unit, formation energy -45.05 eV per formula unit